Polymorphs of ZnV2O4 (computed, ±5 kJ/mol)

1) C2/c, 72.8 Å³ per formula unit, energy above the lowest 126.6 kJ/mol
   V: 6 O at 1.98–2.10 Å
   Zn: 6 O at 2.12–2.15 Å
   O: 3 V at 1.98–2.10 Å, 1 to 2 Zn at 2.12–2.15 Å
2) Fd-3m, 73.7 Å³ per formula unit, energy above the lowest 0.0 kJ/mol
   V: 6 O at 2.01 Å
   Zn: 4 O at 1.97 Å
   O: 1 Zn at 1.97 Å, 3 V at 2.01 Å
3) R3m, 74.2 Å³ per formula unit, energy above the lowest 56.2 kJ/mol
   V: 4 to 6 O at 1.91–2.07 Å
   Zn: 4 to 6 O at 1.96–2.10 Å
   O: 2 to 4 V at 1.91–2.07 Å, 0 to 2 Zn at 1.96–2.10 Å
4) P3, 73.9 Å³ per formula unit, energy above the lowest 18.4 kJ/mol
   V: 4 to 6 O at 1.90–2.07 Å
   Zn: 4 to 6 O at 1.94–2.12 Å
   O: 0 to 2 Zn at 1.94–2.12 Å, 2 to 4 V at 1.90–2.07 Å
5) Imma, 74.6 Å³ per formula unit, energy above the lowest 102.0 kJ/mol
   V: 4 to 6 O at 1.90–2.04 Å
   Zn: 6 O at 2.08–2.12 Å
   O: 2 to 3 V at 1.90–2.04 Å, 1 to 2 Zn at 2.08–2.12 Å
6) Ama2, 67.3 Å³ per formula unit, energy above the lowest 86.4 kJ/mol
   V: 6 O at 1.96–2.07 Å, 1 V at 2.86 Å
   Zn: 6 O at 2.03–2.33 Å
   O: 2 to 4 V at 1.96–2.07 Å, 0 to 2 Zn at 2.03–2.33 Å
7) Pnma, 67.6 Å³ per formula unit, energy above the lowest 104.6 kJ/mol
   V: 6 O at 1.93–2.07 Å, 2 V at 2.87 Å
   Zn: 7 O at 2.19–2.31 Å
   O: 3 V at 1.93–2.07 Å, 1 to 2 Zn at 2.19–2.31 Å
8) Cm, 74.4 Å³ per formula unit, energy above the lowest 78.6 kJ/mol
   V: 4 to 6 O at 1.89–2.08 Å
   Zn: 4 to 6 O at 1.96–2.13 Å
   O: 0 to 2 Zn at 1.96–2.13 Å, 2 to 4 V at 1.89–2.08 Å

---

Polymorphs of ZnVPO5 (±7 meV/atom)

a) P-1, 88.7 Å³ per formula unit, energy above the lowest 0 meV/atom; a = 5.202 Å, b = 5.446 Å, c = 7.060 Å, α = 107.1 °, β = 107.2 °, γ = 97.5 °
   V: 6 O at 1.90–2.10 Å
   Zn: 5 O at 1.89–2.17 Å
   P: 4 O at 1.53–1.55 Å
   O: 1 Zn at 1.89–2.17 Å, 1 to 2 V at 1.90–2.10 Å, 0 to 1 P at 1.53–1.55 Å

b) C2/c, 90.8 Å³ per formula unit, energy above the lowest 6 meV/atom; a = 7.226 Å, b = 8.065 Å, c = 7.051 Å, β = 117.9 °
   V: 6 O at 1.89–2.09 Å
   Zn: 5 O at 1.85–2.33 Å
   P: 4 O at 1.52–1.56 Å
   O: 0 to 1 P at 1.52–1.56 Å, 1 to 2 V at 1.89–2.09 Å, 1 Zn at 1.85–2.33 Å

---

Crystal structure (±0.7 kcal/mol per atom)

Mg14ZnVO16
Space group P4/mmm (No. 123), 32 atoms in the conventional cell
Cell: a = 8.396 Å, c = 4.202 Å
Mg ×2 at 0.0000 0.5000 0.0000; neighbours 6 O at 2.07–2.10 Å
Mg ×4 at 0.0000 0.2500 0.5000; neighbours 6 O at 2.10 Å
Mg ×4 at 0.5000 0.2487 0.5000; neighbours 6 O at 2.09–2.11 Å
Mg ×4 at 0.2494 0.2494 0.0000; neighbours 6 O at 2.09 Å
V ×1 at 0.5000 0.5000 0.0000; neighbours 6 O at 2.10–2.13 Å
Zn ×1 at 0.0000 0.0000 0.0000; neighbours 6 O at 2.10–2.12 Å
O ×4 at 0.2524 0.0000 0.0000; neighbours 5 Mg at 2.08–2.10 Å, 1 Zn at 2.12 Å
O ×4 at 0.2460 0.5000 0.0000; neighbours 5 Mg at 2.07–2.10 Å, 1 V at 2.13 Å
O ×4 at 0.2500 0.2500 0.5000; neighbours 6 Mg at 2.10 Å
O ×1 at 0.0000 0.0000 0.5000; neighbours 4 Mg at 2.10 Å, 2 Zn at 2.10 Å
O ×2 at 0.0000 0.5000 0.5000; neighbours 6 Mg at 2.09 Å
O ×1 at 0.5000 0.5000 0.5000; neighbours 2 V at 2.10 Å, 4 Mg at 2.11 Å
Volume 296.2 Å³ per formula unit, formation energy −2193 kcal/mol
Same arrangement of atoms: KMg14YO16, Mg14FeNbO16, Mg14HfVO16, KMg14GaO16

---

Crystal structures (±0.05 eV/atom)

### ZnVP2O7
Space group P-1 (No. 2), 22 atoms in the conventional cell
Cell: a = 5.541 Å, b = 6.420 Å, c = 7.287 Å, α = 81.67 °, β = 87.17 °, γ = 71.31 °
V ×2 at 0.3352 0.1622 0.1509; neighbours 6 O at 2.09–2.20 Å
Zn ×2 at 0.2501 0.6531 0.7043; neighbours 5 O at 1.99–2.15 Å
P ×2 at 0.2315 0.6976 0.1195; neighbours 4 O at 1.51–1.57 Å
P ×2 at 0.1847 0.1833 0.5932; neighbours 4 O at 1.49–1.60 Å
O ×2 at 0.0539 0.7080 0.9635; neighbours 1 P at 1.52 Å, 1 Zn at 2.15 Å, 1 V at 2.20 Å
O ×2 at 0.3904 0.8504 0.0698; neighbours 1 P at 1.51 Å, 2 V at 2.09–2.15 Å
O ×2 at 0.3966 0.4602 0.1822; neighbours 1 P at 1.52 Å, 1 Zn at 2.03 Å, 1 V at 2.09 Å
O ×2 at 0.7063 0.6379 0.3810; neighbours 1 P at 1.49 Å, 1 Zn at 1.99 Å
O ×2 at 0.1014 0.1929 0.3947; neighbours 1 P at 1.53 Å, 1 Zn at 2.00 Å, 1 V at 2.14 Å
O ×2 at 0.9218 0.2190 0.7038; neighbours 2 P at 1.57–1.60 Å
O ×2 at 0.6516 0.0514 0.3322; neighbours 1 P at 1.52 Å, 1 Zn at 2.11 Å, 1 V at 2.12 Å
Volume 121.5 Å³ per formula unit, formation energy -2.421 eV/atom

### Mn3Al
Space group Fm-3m (No. 225), 16 atoms in the conventional cell
Cell: a = 5.840 Å
Mn ×8 at 0.2500 0.2500 0.7500; neighbours 10 Mn at 2.53–2.92 Å, 4 Al at 2.53 Å
Mn ×4 at 0.5000 0.0000 0.5000; neighbours 8 Mn at 2.53 Å, 6 Al at 2.92 Å
Al ×4 at 0.5000 0.5000 0.5000; neighbours 14 Mn at 2.53–2.92 Å
Volume 49.8 Å³ per formula unit, formation energy -0.113 eV/atom

### BaY3Br11
Space group Pmma (No. 51), 30 atoms in the conventional cell
Cell: a = 10.672 Å, b = 5.569 Å, c = 19.818 Å
Ba ×2 at 0.7500 0.5000 0.0234; neighbours 7 Br at 3.00–3.51 Å
Y ×4 at 0.0032 0.5000 0.2334; neighbours 6 Br at 2.75–2.78 Å
Y ×2 at 0.0000 0.5000 0.5000; neighbours 6 Br at 2.77–2.79 Å
Br ×2 at 0.7500 0.0000 0.0796; neighbours 2 Ba at 3.00 Å
Br ×4 at 0.0416 0.5000 0.0956; neighbours 1 Y at 2.76 Å, 2 Ba at 3.24–3.43 Å
Br ×2 at 0.7500 0.5000 0.2004; neighbours 2 Y at 2.78 Å, 1 Ba at 3.51 Å
Br ×4 at 0.0074 0.0000 0.2354; neighbours 2 Y at 2.78 Å
Br ×2 at 0.2500 0.5000 0.2736; neighbours 2 Y at 2.75 Å
Br ×4 at 0.9229 0.5000 0.3667; neighbours 2 Y at 2.77 Å
Br ×2 at 0.2500 0.5000 0.4595; neighbours 2 Y at 2.79 Å
Br ×2 at 0.0000 0.0000 0.5000; neighbours 2 Y at 2.78 Å
Volume 588.9 Å³ per formula unit, formation energy -2.124 eV/atom

### LiMgPd2
Space group Fm-3m (No. 225), 16 atoms in the conventional cell
Cell: a = 6.088 Å
Li ×4 at 0.0000 0.0000 0.0000; neighbours 8 Pd at 2.64 Å, 6 Mg at 3.04 Å
Mg ×4 at 0.0000 0.0000 0.5000; neighbours 8 Pd at 2.64 Å, 6 Li at 3.04 Å
Pd ×8 at 0.7500 0.2500 0.2500; neighbours 4 Mg at 2.64 Å, 4 Li at 2.64 Å, 6 Pd at 3.04 Å
Volume 56.4 Å³ per formula unit, formation energy -0.595 eV/atom

---

### Zn2V2O7
Space group P-1 (No. 2), 11 atoms in the conventional cell
Cell: a = 5.043 Å, b = 5.265 Å, c = 5.747 Å, α = 97.68 °, β = 102.05 °, γ = 105.29 °
V ×2 at 0.0909 0.7847 0.7890; neighbours 4 O at 1.65–1.76 Å
Zn ×2 at 0.4635 0.3736 0.7266; neighbours 5 O at 1.98–2.08 Å
O ×2 at 0.7773 0.5771 0.5965; neighbours 1 V at 1.72 Å, 2 Zn at 2.01–2.08 Å
O ×2 at 0.7119 0.3998 0.0704; neighbours 1 V at 1.72 Å, 2 Zn at 2.04–2.07 Å
O ×2 at 0.2840 0.9801 0.6443; neighbours 1 V at 1.65 Å, 1 Zn at 1.98 Å
O ×1 at 0.0000 0.0000 0.0000; neighbours 2 V at 1.76 Å
Volume 141.0 Å³ per formula unit, formation energy -2.172 eV/atom

### Y2Mo3Si4
Space group P2_1/c (No. 14), 18 atoms in the conventional cell
Cell: a = 6.828 Å, b = 6.873 Å, c = 6.720 Å, β = 108.93 °
Y ×4 at 0.6903 0.8302 0.5618; neighbours 7 Si at 2.79–3.03 Å, 8 Mo at 3.22–3.68 Å, 3 Y at 3.39–3.54 Å
Si ×4 at 0.5903 0.4554 0.3682; neighbours 4 Mo at 2.53–2.66 Å, 1 Si at 2.54 Å, 4 Y at 2.79–3.03 Å
Si ×4 at 0.0040 0.6319 0.8715; neighbours 1 Si at 2.52 Å, 5 Mo at 2.52–2.68 Å, 3 Y at 2.81–2.87 Å
Mo ×4 at 0.7493 0.1631 0.2491; neighbours 6 Si at 2.52–2.62 Å, 4 Mo at 2.97–3.57 Å, 6 Y at 3.22–3.68 Å
Mo ×2 at 0.0000 0.5000 0.5000; neighbours 6 Si at 2.65–2.68 Å, 4 Mo at 2.97–3.04 Å, 4 Y at 3.22–3.23 Å
Volume 149.1 Å³ per formula unit, formation energy -0.688 eV/atom

### Gd2ZrS5
Space group Pnma (No. 62), 32 atoms in the conventional cell
Cell: a = 11.433 Å, b = 7.792 Å, c = 7.227 Å
Gd ×8 at 0.6774 0.9983 0.0295; neighbours 8 S at 2.82–2.96 Å
Zr ×4 at 0.5074 0.2500 0.5763; neighbours 7 S at 2.52–2.69 Å
S ×8 at 0.4098 0.4621 0.3348; neighbours 2 Zr at 2.52–2.65 Å, 2 Gd at 2.83–2.85 Å
S ×4 at 0.6838 0.2500 0.3362; neighbours 1 Zr at 2.66 Å, 4 Gd at 2.87–2.96 Å
S ×4 at 0.5034 0.2500 0.9489; neighbours 1 Zr at 2.69 Å, 4 Gd at 2.84–2.85 Å
S ×4 at 0.2907 0.2500 0.6852; neighbours 1 Zr at 2.60 Å, 4 Gd at 2.82–2.85 Å
Volume 160.9 Å³ per formula unit, formation energy -2.195 eV/atom

### YScIn2
Space group I4/mmm (No. 139), 8 atoms in the conventional cell
Cell: a = 4.707 Å, c = 8.571 Å
Y ×2 at 0.0000 0.0000 0.5000; neighbours 8 In at 3.18 Å, 6 Sc at 3.33–4.29 Å, 4 Y at 4.71 Å
Sc ×2 at 0.0000 0.0000 0.0000; neighbours 8 In at 3.18 Å, 6 Y at 3.33–4.29 Å
In ×4 at 0.0000 0.5000 0.2500; neighbours 4 Sc at 3.18 Å, 4 Y at 3.18 Å, 4 In at 3.33 Å
Volume 94.9 Å³ per formula unit, formation energy -0.533 eV/atom

### TaVSi4
Space group P2 (No. 3), 18 atoms in the conventional cell
Cell: a = 4.655 Å, b = 12.899 Å, c = 4.677 Å, β = 119.60 °
Ta ×1 at 0.5000 0.0825 0.5000; neighbours 10 Si at 2.60–2.74 Å, 2 Ta at 3.17 Å, 2 V at 3.18 Å
Ta ×1 at 0.5000 0.5853 0.5000; neighbours 10 Si at 2.57–2.72 Å, 4 V at 3.14–3.18 Å
Ta ×1 at 0.0000 0.2489 0.5000; neighbours 10 Si at 2.58–2.74 Å, 2 Ta at 3.17 Å, 2 V at 3.21 Å
V ×1 at 0.0000 0.7491 0.5000; neighbours 10 Si at 2.50–2.75 Å, 2 Ta at 3.14 Å, 2 V at 3.18 Å
V ×1 at 0.5000 0.4184 0.0000; neighbours 10 Si at 2.52–2.78 Å, 4 Ta at 3.18–3.21 Å
V ×1 at 0.5000 0.9159 0.0000; neighbours 10 Si at 2.49–2.75 Å, 2 Ta at 3.18 Å, 2 V at 3.18 Å
Si ×2 at 0.8354 0.0789 0.1551; neighbours 1 V at 2.50 Å, 3 Si at 2.51–2.58 Å, 4 Ta at 2.60–2.74 Å
Si ×2 at 0.8367 0.5846 0.1620; neighbours 3 Si at 2.51–2.62 Å, 2 V at 2.53 Å, 3 Ta at 2.69–2.72 Å
Si ×2 at 0.3229 0.2530 0.1563; neighbours 3 Si at 2.50–2.61 Å, 1 V at 2.52 Å, 4 Ta at 2.61–2.74 Å
Si ×2 at 0.3208 0.7531 0.1536; neighbours 3 Si at 2.46–2.60 Å, 4 V at 2.49–2.75 Å, 1 Ta at 2.58 Å
Si ×2 at 0.8425 0.4179 0.6834; neighbours 3 Si at 2.50–2.57 Å, 2 Ta at 2.57 Å, 3 V at 2.66–2.78 Å
Si ×2 at 0.8439 0.9126 0.6760; neighbours 3 Si at 2.46–2.64 Å, 4 V at 2.50–2.75 Å, 1 Ta at 2.60 Å
Volume 81.4 Å³ per formula unit, formation energy -0.443 eV/atom

### NdNi2As2
Space group P4/nmm (No. 129), 10 atoms in the conventional cell, origin choice 2
Cell: a = 4.174 Å, c = 9.353 Å
Nd ×2 at 0.2500 0.2500 0.7513; neighbours 9 Ni at 3.13–3.45 Å, 9 As at 3.14–3.54 Å, 4 Nd at 4.17 Å
Ni ×2 at 0.2500 0.7500 0.0000; neighbours 4 As at 2.42 Å, 4 Ni at 2.95 Å, 4 Nd at 3.13 Å
Ni ×2 at 0.2500 0.2500 0.3823; neighbours 5 As at 2.36 Å, 5 Nd at 3.21–3.45 Å
As ×2 at 0.2500 0.2500 0.1301; neighbours 5 Ni at 2.36–2.42 Å, 5 Nd at 3.15–3.54 Å
As ×2 at 0.2500 0.7500 0.5000; neighbours 4 Ni at 2.36 Å, 4 Nd at 3.14 Å
Volume 81.5 Å³ per formula unit, formation energy -0.955 eV/atom

### CuAs7PS7Cl
Space group P2_1/c (No. 14), 68 atoms in the conventional cell
Cell: a = 9.537 Å, b = 13.139 Å, c = 13.518 Å, β = 96.49 °
Cu ×4 at 0.8734 0.6701 0.7880; neighbours 1 P at 2.20 Å, 1 Cl at 2.33 Å, 2 S at 2.34–2.37 Å
As ×4 at 0.4209 0.4343 0.6712; neighbours 1 S at 2.25 Å, 2 As at 2.47–2.49 Å
As ×4 at 0.4731 0.3829 0.8488; neighbours 1 S at 2.26 Å, 2 As at 2.48 Å
As ×4 at 0.3290 0.5364 0.8028; neighbours 1 S at 2.25 Å, 2 As at 2.47 Å
As ×4 at 0.9032 0.6078 0.5053; neighbours 2 S at 2.22–2.27 Å, 1 As at 2.55 Å
As ×4 at 0.1163 0.6677 0.4228; neighbours 2 S at 2.24–2.27 Å, 1 As at 2.55 Å
As ×4 at 0.1413 0.7499 0.6677; neighbours 2 S at 2.24–2.26 Å, 1 As at 2.55 Å
As ×4 at 0.9671 0.8616 0.5598; neighbours 2 S at 2.24–2.28 Å, 1 As at 2.55 Å
P ×4 at 0.6755 0.5845 0.7904; neighbours 3 S at 2.08 Å, 1 Cu at 2.20 Å
S ×4 at 0.6173 0.5223 0.6501; neighbours 1 P at 2.08 Å, 1 As at 2.25 Å
S ×4 at 0.6847 0.4590 0.8863; neighbours 1 P at 2.09 Å, 1 As at 2.26 Å
S ×4 at 0.4942 0.6589 0.8255; neighbours 1 P at 2.09 Å, 1 As at 2.25 Å
S ×4 at 0.0083 0.6074 0.6645; neighbours 2 As at 2.26 Å, 1 Cu at 2.37 Å
S ×4 at 0.7883 0.7535 0.5192; neighbours 2 As at 2.22 Å
S ×4 at 0.0620 0.8358 0.4146; neighbours 2 As at 2.27 Å, 1 Cu at 2.34 Å
S ×4 at 0.2763 0.6896 0.5557; neighbours 2 As at 2.24 Å
Cl ×4 at 0.8553 0.8453 0.7635; neighbours 1 Cu at 2.33 Å
Volume 420.8 Å³ per formula unit, formation energy -0.249 eV/atom

### Cs2BiAuBr6
Space group Fm-3m (No. 225), 40 atoms in the conventional cell
Cell: a = 11.144 Å
Cs ×8 at 0.7500 0.2500 0.7500; neighbours 12 Br at 3.94 Å
Bi ×4 at 0.0000 0.5000 0.0000; neighbours 6 Br at 2.83 Å
Au ×4 at 0.0000 0.0000 0.0000; neighbours 6 Br at 2.74 Å
Br ×24 at 0.7543 0.0000 0.0000; neighbours 1 Au at 2.74 Å, 1 Bi at 2.83 Å, 4 Cs at 3.94 Å
Volume 346.0 Å³ per formula unit, formation energy -1.114 eV/atom

---

Polymorphs of ZnV4S8 (±2 kcal/mol)

a) R-3m, 224.3 Å³ per formula unit, relative energy 28.5 kcal/mol
   V: 6 S at 2.36 Å
   V: 6 S at 2.37 Å
   Zn: 6 S at 2.48 Å
   S: 3 V at 2.37 Å, 1 Zn at 2.48 Å
   S: 3 V at 2.36 Å

b) F-43m, 220.8 Å³ per formula unit, relative energy 0.0 kcal/mol
   V: 6 S at 2.29–2.48 Å
   Zn: 4 S at 2.28 Å
   S: 3 V at 2.29 Å
   S: 1 Zn at 2.28 Å, 3 V at 2.48 Å